Relaxed crystal structure (computed, from a machine-learned potential, ±0.05 eV per atom)

### Dy2Fe15Si2C
Space group C2/m (No. 12), 40 atoms in the conventional cell
Cell: a = 9.690 Å, b = 8.419 Å, c = 6.433 Å, β = 99.62 °
Dy ×4 at 0.3448 0.0000 0.6542; neighbours 1 C at 2.47 Å, 18 Fe at 2.92–3.32 Å, 1 Si at 3.06 Å, 1 Dy at 3.87 Å
Fe ×4 at 0.6554 0.0000 0.8499; neighbours 1 C at 1.92 Å, 8 Fe at 2.43–2.69 Å, 1 Si at 2.61 Å, 3 Dy at 3.06–3.24 Å
Fe ×8 at 0.4083 0.2548 0.3407; neighbours 8 Fe at 2.41–2.57 Å, 1 Si at 2.58 Å, 3 Dy at 3.08–3.21 Å
Fe ×2 at 0.0000 0.0000 0.5000; neighbours 8 Fe at 2.41–2.46 Å, 2 Si at 2.61 Å, 2 Dy at 3.32 Å
Fe ×4 at 0.2500 0.7500 0.0000; neighbours 8 Fe at 2.43–2.46 Å, 2 Si at 2.57 Å, 2 Dy at 3.30 Å
Fe ×4 at 0.5000 0.2229 0.0000; neighbours 1 C at 1.88 Å, 8 Fe at 2.43–2.69 Å, 2 Si at 2.65 Å, 2 Dy at 3.10 Å
Fe ×8 at 0.1561 0.1513 0.3090; neighbours 9 Fe at 2.46–3.26 Å, 2 Si at 2.88–2.93 Å, 2 Dy at 2.92–2.95 Å
Si ×4 at 0.1017 0.0000 0.9016; neighbours 1 Si at 2.51 Å, 12 Fe at 2.57–2.93 Å, 1 Dy at 3.06 Å
C ×2 at 0.5000 0.0000 0.0000; neighbours 4 Fe at 1.88–1.92 Å, 2 Dy at 2.47 Å
Volume 258.7 Å³ per formula unit, formation energy -1.27 eV per formula unit

Relaxed crystal structures

### DyH9C5N2O8
Space group C2 (No. 5), 50 atoms in the conventional cell
Cell: a = 11.292 Å, b = 7.022 Å, c = 6.501 Å, β = 108.85 °
Dy ×2 at 0.5000 0.5025 0.5000; neighbours 8 O at 2.31–2.41 Å
H ×4 at 0.2798 0.0765 0.9013; neighbours 1 N at 1.02 Å
H ×4 at 0.3749 0.8808 0.0261; neighbours 1 N at 1.01 Å
H ×4 at 0.6915 0.8693 0.3908; neighbours 1 C at 1.10 Å
H ×2 at 0.5000 0.4203 0.0000; neighbours 1 C at 1.09 Å
H ×4 at 0.4860 0.0434 0.3170; neighbours 1 C at 1.09 Å
C ×4 at 0.7413 0.7983 0.5451; neighbours 1 H at 1.10 Å, 2 O at 1.24–1.26 Å
C ×2 at 0.5000 0.5754 0.0000; neighbours 1 H at 1.09 Å, 2 O at 1.26 Å
C ×4 at 0.4096 0.1198 0.1987; neighbours 1 H at 1.09 Å, 1 O at 1.25 Å, 1 N at 1.31 Å
N ×4 at 0.3483 0.0181 0.0285; neighbours 2 H at 1.01 Å, 1 C at 1.31 Å
O ×4 at 0.3549 0.3308 0.6327; neighbours 1 C at 1.24 Å, 1 Dy at 2.41 Å
O ×4 at 0.6776 0.6884 0.6222; neighbours 1 C at 1.26 Å, 1 Dy at 2.31 Å
O ×4 at 0.4972 0.6598 0.1696; neighbours 1 C at 1.26 Å, 1 Dy at 2.41 Å
O ×4 at 0.3855 0.2888 0.2289; neighbours 1 C at 1.25 Å, 1 Dy at 2.36 Å
Volume 243.9 Å³ per formula unit, formation energy -27.27 eV per formula unit

### DyH2C2NSO9
Space group P2_1/c (No. 14), 64 atoms in the conventional cell
Cell: a = 6.441 Å, b = 8.557 Å, c = 15.195 Å, β = 115.02 °
Dy ×4 at 0.6754 0.2626 0.9201; neighbours 8 O at 2.23–2.51 Å
H ×4 at 0.6989 0.0292 0.0674; neighbours 1 O at 0.97 Å
H ×4 at 0.8469 0.9503 0.0224; neighbours 1 O at 0.98 Å
C ×4 at 0.6606 0.9822 0.7632; neighbours 2 O at 1.20 Å
C ×4 at 0.3612 0.9815 0.7645; neighbours 2 O at 1.20 Å
S ×4 at 0.7098 0.6726 0.9622; neighbours 4 O at 1.45–1.49 Å
N ×4 at 0.9260 0.1940 0.6728
O ×4 at 0.7467 0.5040 0.9813; neighbours 1 S at 1.47 Å, 1 Dy at 2.23 Å
O ×4 at 0.9341 0.7533 0.0137; neighbours 1 S at 1.49 Å, 1 Dy at 2.28 Å
O ×4 at 0.6139 0.7074 0.8595; neighbours 1 S at 1.45 Å
O ×4 at 0.5592 0.7321 0.0056; neighbours 1 S at 1.48 Å, 1 Dy at 2.24 Å
O ×4 at 0.7818 0.0677 0.8274; neighbours 1 C at 1.21 Å, 1 Dy at 2.46 Å
O ×4 at 0.3693 0.0655 0.8301; neighbours 1 C at 1.21 Å, 1 Dy at 2.51 Å
O ×4 at 0.2362 0.8969 0.7010; neighbours 1 C at 1.20 Å, 1 Dy at 2.43 Å
O ×4 at 0.6551 0.8974 0.6991; neighbours 1 C at 1.20 Å, 1 Dy at 2.42 Å
O ×4 at 0.7658 0.0467 0.0221; neighbours 2 H at 0.97 Å, 1 Dy at 2.32 Å
Volume 189.7 Å³ per formula unit, formation energy -20.92 eV per formula unit

### NaDyH2CP2O7
Space group P2_1/c (No. 14), 56 atoms in the conventional cell
Cell: a = 6.657 Å, b = 14.982 Å, c = 6.534 Å, β = 92.00 °
Na ×4 at 0.7973 0.4763 0.8576; neighbours 6 O at 2.27–3.05 Å
Dy ×4 at 0.6628 0.6021 0.4122; neighbours 8 O at 2.21–2.58 Å
P ×4 at 0.8280 0.4118 0.3613; neighbours 3 O at 1.51–1.55 Å, 1 C at 1.79 Å
P ×4 at 0.5180 0.6619 0.9069; neighbours 3 O at 1.52 Å, 1 C at 1.81 Å
H ×4 at 0.8355 0.2986 0.1085; neighbours 1 C at 1.09 Å
H ×4 at 0.7076 0.2635 0.3245; neighbours 1 C at 1.09 Å
C ×4 at 0.7248 0.3191 0.2190; neighbours 2 H at 1.09 Å, 2 P at 1.79–1.81 Å
O ×4 at 0.6412 0.6057 0.7644; neighbours 1 P at 1.52 Å, 1 Na at 2.27 Å, 1 Dy at 2.31 Å
O ×4 at 0.6718 0.4452 0.5144; neighbours 1 P at 1.55 Å, 2 Dy at 2.40–2.44 Å, 1 Na at 2.41 Å
O ×4 at 0.4829 0.6126 0.1073; neighbours 1 P at 1.53 Å, 1 Dy at 2.29 Å, 1 Na at 2.31 Å
O ×4 at 0.6093 0.7534 0.9489; neighbours 1 P at 1.52 Å, 1 Dy at 2.21 Å
O ×4 at 0.8593 0.4897 0.2138; neighbours 1 P at 1.53 Å, 2 Na at 2.36–2.40 Å, 1 Dy at 2.52 Å
O ×4 at 0.0157 0.3799 0.4745; neighbours 1 P at 1.51 Å, 1 Dy at 2.26 Å
O ×4 at 0.8982 0.6753 0.1554; neighbours 1 Dy at 2.58 Å, 1 Na at 3.05 Å
Volume 162.8 Å³ per formula unit, formation energy -27.50 eV per formula unit

### DyHoC4
Space group P4/mmm (No. 123), 6 atoms in the conventional cell
Cell: a = 3.632 Å, c = 6.149 Å
Dy ×1 at 0.0000 0.0000 0.0000; neighbours 10 C at 2.43–2.65 Å, 4 Dy at 3.63 Å, 8 Ho at 4.01 Å
Ho ×1 at 0.5000 0.5000 0.5000; neighbours 10 C at 2.43–2.65 Å, 4 Ho at 3.63 Å, 8 Dy at 4.01 Å
C ×2 at 0.0000 0.0000 0.6053; neighbours 1 C at 1.30 Å, 1 Dy at 2.43 Å, 4 Ho at 2.65 Å
C ×2 at 0.5000 0.5000 0.1055; neighbours 1 C at 1.30 Å, 1 Ho at 2.43 Å, 4 Dy at 2.65 Å
Volume 81.1 Å³ per formula unit, formation energy -2.11 eV per formula unit

### Dy2CI3
Space group P2_1/c (No. 14), 48 atoms in the conventional cell
Cell: a = 8.471 Å, b = 13.545 Å, c = 16.393 Å, β = 121.09 °
Dy ×4 at 0.7848 0.4065 0.5760; neighbours 3 C at 2.32–2.53 Å, 4 I at 3.07–3.23 Å
Dy ×4 at 0.6306 0.5920 0.4253; neighbours 3 C at 2.49–2.56 Å, 4 I at 3.06–3.24 Å
Dy ×4 at 0.8739 0.3905 0.3739; neighbours 2 C at 2.41 Å, 5 I at 3.09–3.34 Å
Dy ×4 at 0.6584 0.6391 0.6588; neighbours 1 C at 2.20 Å, 5 I at 3.05–3.15 Å
C ×4 at 0.5391 0.5343 0.5391; neighbours 1 C at 1.44 Å, 5 Dy at 2.20–2.53 Å
C ×4 at 0.9282 0.4899 0.5082; neighbours 1 C at 1.40 Å, 4 Dy at 2.32–2.56 Å
I ×4 at 0.6870 0.2320 0.4332; neighbours 3 Dy at 3.05–3.12 Å
I ×4 at 0.8213 0.7668 0.5661; neighbours 3 Dy at 3.06–3.11 Å
I ×4 at 0.1714 0.2885 0.6694; neighbours 3 Dy at 3.15–3.24 Å
I ×4 at 0.0180 0.5223 0.7664; neighbours 3 Dy at 3.06–3.12 Å
I ×4 at 0.4888 0.4791 0.2352; neighbours 3 Dy at 3.06–3.10 Å
I ×4 at 0.6854 0.2626 0.6872; neighbours 3 Dy at 3.06–3.34 Å
Volume 201.3 Å³ per formula unit, formation energy -7.96 eV per formula unit

### Dy12C6I17
Space group C2/c (No. 15), 140 atoms in the conventional cell
Cell: a = 19.077 Å, b = 12.019 Å, c = 18.344 Å, β = 90.50 °
Dy ×8 at 0.5028 0.2031 0.9773; neighbours 4 C at 2.50–2.76 Å, 4 I at 3.03–3.59 Å
Dy ×8 at 0.4599 0.9906 0.6262; neighbours 3 C at 2.23–2.55 Å, 4 I at 3.05–3.27 Å
Dy ×8 at 0.0470 0.0259 0.3460; neighbours 1 C at 2.19 Å, 5 I at 2.99–3.18 Å
Dy ×8 at 0.3408 0.7631 0.1171; neighbours 2 C at 2.41–2.45 Å, 5 I at 2.92–3.80 Å
Dy ×8 at 0.4266 0.7659 0.2883; neighbours 4 C at 2.54–2.70 Å, 4 I at 3.17–3.23 Å
Dy ×8 at 0.6438 0.9986 0.5504; neighbours 1 C at 2.18 Å, 5 I at 3.02–3.16 Å
C ×8 at 0.5354 0.0013 0.0123; neighbours 1 C at 1.42 Å, 5 Dy at 2.18–2.58 Å
C ×8 at 0.4573 0.2916 0.6545; neighbours 1 C at 1.43 Å, 5 Dy at 2.19–2.76 Å
C ×8 at 0.5416 0.8274 0.3489; neighbours 1 C at 1.43 Å, 5 Dy at 2.23–2.70 Å
I ×8 at 0.3968 0.9695 0.7909; neighbours 4 Dy at 3.04–3.27 Å
I ×8 at 0.4526 0.2624 0.1392; neighbours 3 Dy at 3.05–3.21 Å
I ×8 at 0.7365 0.2341 0.7463; neighbours 2 Dy at 2.92–3.17 Å
I ×8 at 0.1064 0.0032 0.1955; neighbours 3 Dy at 3.01–3.23 Å
I ×8 at 0.2971 0.0103 0.1018; neighbours 3 Dy at 3.02–3.13 Å
I ×8 at 0.6518 0.2576 0.0497; neighbours 4 Dy at 3.07–3.80 Å
I ×8 at 0.3504 0.7488 0.4415; neighbours 3 Dy at 3.03–3.18 Å
I ×4 at 0.5000 0.5000 0.0000; neighbours 4 Dy at 2.99–3.59 Å
I ×8 at 0.1974 0.0124 0.3988; neighbours 3 Dy at 3.03–3.16 Å
Volume 1051.5 Å³ per formula unit, formation energy -45.72 eV per formula unit